Mixtures of solids and their lowest-energy products at 0 K (calculated, from a machine-learned potential)

3 AsF5 + 5 La -> 3 As + 5 LaF3   -49.70 ± 0.5 eV
YbF3 + NbF5: no products of lower energy found
PbI2 + IrI3: no products of lower energy found
BeI2 + Rh: no products of lower energy found
AgF + HF: no products of lower energy found
Ce2O3 + Np: no products of lower energy found

* * *

Median bond lengths in relaxed crystals

- As(III)–F: neighbours 3, average length, median 1.75 Å, average length, middle 80% 1.73–1.81 Å, crystals 5, example Rb3AsF6
- As(III)–F: neighbours 6, average length, median 2.03 Å, average length, middle 80% 2.01–2.04 Å, crystals 23, example Rb2KAsF6

* * *

Mixtures of solids and their lowest-energy products at 0 K

AsF5 + CF4: no products of lower energy found

PtO2 + 4 Li ⟶ Pt + 2 Li2O
Formation energies (eV): PtO2 -1.72; Li 0.00; Pt 0.00; Li2O -6.23.
ΔE = 1×(0.00) + 2×(-6.23) − 1×(-1.72) − 4×(0.00) = -10.74 ± 0.14 eV

TlCl + TiCl4: no products of lower energy found

IrTe2 + 4 Tl ⟶ Ir + 2 Tl2Te
Formation energies (eV): IrTe2 -0.98; Tl 0.00; Ir 0.00; Tl2Te -0.76.
ΔE = 1×(0.00) + 2×(-0.76) − 1×(-0.98) − 4×(0.00) = -0.54 ± 0.3 eV

GaI3 + 12 PtI2 ⟶ Pt3Ga + 9 PtI3
Formation energies (eV): GaI3 -2.3300; PtI2 -0.3472; Pt3Ga -1.8923; PtI3 -0.5420.
ΔE = 1×(-1.8923) + 9×(-0.5420) − 1×(-2.3300) − 12×(-0.3472) ≈ -0.27 ± 0.3 eV

ZrTe2 + 4 Na ⟶ Zr + 2 Na2Te
Formation energies (eV): ZrTe2 -3.08; Na 0.00; Zr 0.00; Na2Te -3.33.
ΔE = 1×(0.00) + 2×(-3.33) − 1×(-3.08) − 4×(0.00) = -3.58 ± 0.3 eV

SmF3 + LaF3: no products of lower energy found

3 PtSe2 + 4 Lu ⟶ 3 Pt + 2 Lu2Se3
Formation energies (eV): PtSe2 -1.1766; Lu 0.0000; Pt 0.0000; Lu2Se3 -10.5977.
ΔE = 3×(0.0000) + 2×(-10.5977) − 3×(-1.1766) − 4×(0.0000) ≈ -17.67 ± 0.5 eV

* * *

Relaxed crystal structures (±0.7 kcal/mol per atom)

AsTeSe2F6
Space group P2_12_12_1 (No. 19), 80 atoms in the conventional cell
Cell: a = 9.139 Å, b = 13.110 Å, c = 13.846 Å
Te ×4 at 0.0374 0.2978 0.5588; neighbours 1 F at 1.90 Å, 1 Se at 2.55 Å
Te ×4 at 0.5972 0.3326 0.2939; neighbours 1 F at 2.14 Å, 1 Se at 2.78 Å
As ×4 at 0.1416 0.2232 0.2693; neighbours 6 F at 1.71–1.77 Å
As ×4 at 0.1686 0.9864 0.4565; neighbours 3 F at 1.71–1.80 Å
Se ×4 at 0.2697 0.4293 0.7413; neighbours 2 Se at 2.30–2.38 Å
Se ×4 at 0.0814 0.3388 0.8234; neighbours 2 Se at 2.32–2.38 Å, 1 Te at 2.78 Å
Se ×4 at 0.5923 0.0274 0.3691; neighbours 1 Se at 2.30 Å, 1 Te at 2.55 Å
Se ×4 at 0.8254 0.7826 0.5303; neighbours 1 F at 1.77 Å, 1 Se at 2.32 Å
F ×4 at 0.1732 0.3394 0.3217; neighbours 1 As at 1.71 Å
F ×4 at 0.7695 0.7779 0.9878; neighbours 1 Te at 1.90 Å
F ×4 at 0.0070 0.7695 0.2917; neighbours 1 As at 1.71 Å
F ×4 at 0.5349 0.3098 0.6323; neighbours 1 As at 1.73 Å
F ×4 at 0.5728 0.4168 0.4255; neighbours 1 Te at 2.14 Å
F ×4 at 0.6143 0.3958 0.7787; neighbours 1 As at 1.71 Å
F ×4 at 0.7729 0.6025 0.6152; neighbours 1 As at 1.80 Å
F ×4 at 0.7941 0.3274 0.6686; neighbours 1 As at 1.77 Å
F ×4 at 0.8355 0.3968 0.9533; neighbours 1 As at 1.71 Å
F ×4 at 0.6251 0.1036 0.9698; neighbours 1 Se at 1.77 Å
F ×4 at 0.8309 0.4596 0.5030; neighbours 1 As at 1.74 Å
F ×4 at 0.7437 0.7555 0.3248; neighbours 1 As at 1.73 Å
Volume 207.4 Å³ per formula unit, formation energy -357 kcal/mol

SrAs2F12
Space group P1 (No. 1), 60 atoms in the conventional cell
Cell: a = 9.629 Å, b = 9.638 Å, c = 9.651 Å, α = 96.18 °, β = 99.89 °, γ = 90.12 °
Sr ×1 at 0.0610 0.4485 0.9553; neighbours 9 F at 2.40–2.85 Å
Sr ×1 at 0.9934 0.9347 0.5511; neighbours 10 F at 2.40–3.24 Å
Sr ×1 at 0.5558 0.0538 0.9696; neighbours 10 F at 2.43–3.08 Å
Sr ×1 at 0.9955 0.8996 0.0896; neighbours 10 F at 2.39–2.81 Å
As ×1 at 0.7232 0.7977 0.2853; neighbours 6 F at 1.66–1.82 Å
As ×1 at 0.7313 0.2454 0.6797; neighbours 6 F at 1.68–1.77 Å
As ×1 at 0.2915 0.2117 0.2398; neighbours 6 F at 1.68–1.78 Å
As ×1 at 0.2333 0.7695 0.7908; neighbours 6 F at 1.67–1.77 Å
As ×1 at 0.2421 0.2649 0.7329; neighbours 6 F at 1.67–1.75 Å
As ×1 at 0.2347 0.7116 0.2864; neighbours 6 F at 1.67–1.82 Å
As ×1 at 0.7343 0.7456 0.7888; neighbours 6 F at 1.67–1.80 Å
As ×1 at 0.7979 0.2694 0.1916; neighbours 6 F at 1.67–1.80 Å
F ×1 at 0.6150 0.8811 0.1588; neighbours 1 As at 1.73 Å, 1 Sr at 2.59 Å
F ×1 at 0.6878 0.1240 0.7901; neighbours 1 As at 1.76 Å, 1 Sr at 2.47 Å
F ×1 at 0.3697 0.1292 0.1005; neighbours 1 As at 1.77 Å, 1 Sr at 2.43 Å
F ×1 at 0.8089 0.7212 0.1542; neighbours 1 As at 1.73 Å, 1 Sr at 2.68 Å
F ×1 at 0.3744 0.8471 0.9081; neighbours 1 As at 1.72 Å, 1 Sr at 2.60 Å
F ×1 at 0.2016 0.6555 0.9087; neighbours 1 As at 1.73 Å, 1 Sr at 2.53 Å
F ×1 at 0.8612 0.3110 0.8250; neighbours 1 As at 1.77 Å, 1 Sr at 2.42 Å
F ×1 at 0.2192 0.3270 0.1195; neighbours 1 As at 1.75 Å, 1 Sr at 2.40 Å
F ×1 at 0.8526 0.9375 0.2960; neighbours 1 As at 1.82 Å, 2 Sr at 2.60 Å
F ×1 at 0.1238 0.8877 0.8731; neighbours 1 As at 1.77 Å, 2 Sr at 2.60–3.23 Å
F ×1 at 0.8599 0.1245 0.6370; neighbours 1 As at 1.77 Å, 1 Sr at 2.40 Å
F ×1 at 0.1418 0.1032 0.1648; neighbours 1 As at 1.78 Å, 1 Sr at 2.39 Å
F ×1 at 0.1800 0.6049 0.3938; neighbours 1 As at 1.68 Å
F ×1 at 0.1063 0.3807 0.6963; neighbours 1 As at 1.73 Å, 1 Sr at 2.63 Å
F ×1 at 0.9188 0.2202 0.3250; neighbours 1 As at 1.69 Å
F ×1 at 0.6699 0.1616 0.2303; neighbours 1 As at 1.72 Å, 1 Sr at 2.66 Å
F ×1 at 0.7283 0.6242 0.6510; neighbours 1 As at 1.67 Å
F ×1 at 0.3382 0.3309 0.6267; neighbours 1 As at 1.67 Å
F ×1 at 0.5899 0.8339 0.7215; neighbours 1 As at 1.70 Å, 1 Sr at 3.08 Å
F ×1 at 0.3684 0.7828 0.4072; neighbours 1 As at 1.67 Å
F ×1 at 0.6419 0.6517 0.8803; neighbours 1 As at 1.68 Å
F ×1 at 0.3281 0.5906 0.2058; neighbours 1 As at 1.68 Å
F ×1 at 0.7514 0.4118 0.2862; neighbours 1 As at 1.67 Å
F ×1 at 0.3101 0.3819 0.8771; neighbours 1 As at 1.73 Å, 1 Sr at 2.69 Å
F ×1 at 0.2565 0.8295 0.1675; neighbours 1 As at 1.74 Å, 1 Sr at 2.61 Å
F ×1 at 0.3724 0.1473 0.7859; neighbours 1 As at 1.74 Å, 1 Sr at 2.52 Å
F ×1 at 0.6764 0.2994 0.0431; neighbours 1 As at 1.74 Å, 1 Sr at 2.61 Å
F ×1 at 0.9243 0.3630 0.1288; neighbours 1 As at 1.74 Å, 1 Sr at 2.50 Å
F ×1 at 0.7581 0.8815 0.9343; neighbours 1 As at 1.80 Å, 2 Sr at 2.50–2.61 Å
F ×1 at 0.1395 0.1948 0.8423; neighbours 1 As at 1.75 Å, 1 Sr at 2.73 Å
F ×1 at 0.8933 0.6806 0.8805; neighbours 1 As at 1.78 Å, 2 Sr at 2.81–2.85 Å
F ×1 at 0.0819 0.6540 0.1539; neighbours 1 As at 1.82 Å, 2 Sr at 2.59–2.61 Å
F ×1 at 0.8418 0.8528 0.7153; neighbours 1 As at 1.75 Å, 1 Sr at 2.52 Å
F ×1 at 0.1156 0.8408 0.3459; neighbours 1 As at 1.81 Å, 2 Sr at 2.56–2.66 Å
F ×1 at 0.8437 0.1195 0.0815; neighbours 1 As at 1.80 Å, 2 Sr at 2.58–2.84 Å
F ×1 at 0.1613 0.1423 0.5979; neighbours 1 As at 1.74 Å, 1 Sr at 2.52 Å
F ×1 at 0.8492 0.7298 0.4104; neighbours 1 As at 1.74 Å, 1 Sr at 2.54 Å
F ×1 at 0.7927 0.3563 0.5800; neighbours 1 As at 1.68 Å
F ×1 at 0.1987 0.2890 0.3582; neighbours 1 As at 1.68 Å
F ×1 at 0.6619 0.8936 0.4182; neighbours 1 As at 1.69 Å, 1 Sr at 3.24 Å
F ×1 at 0.0824 0.7092 0.6753; neighbours 1 As at 1.73 Å, 1 Sr at 2.67 Å
F ×1 at 0.2472 0.8922 0.6757; neighbours 1 As at 1.73 Å, 1 Sr at 2.59 Å
F ×1 at 0.6124 0.1677 0.5455; neighbours 1 As at 1.68 Å
F ×1 at 0.3520 0.0855 0.3416; neighbours 1 As at 1.69 Å
F ×1 at 0.6106 0.6637 0.2719; neighbours 1 As at 1.66 Å
F ×1 at 0.3358 0.6557 0.7153; neighbours 1 As at 1.67 Å
F ×1 at 0.6167 0.3587 0.7405; neighbours 1 As at 1.69 Å
F ×1 at 0.4344 0.3167 0.2926; neighbours 1 As at 1.68 Å
Volume 219.3 Å³ per formula unit, formation energy -934 kcal/mol

SrXe3As2F18
Space group C2/m (No. 12), 96 atoms in the conventional cell
Cell: a = 12.214 Å, b = 12.109 Å, c = 10.812 Å, β = 98.95 °
Sr ×4 at 0.2113 0.5000 0.7231; neighbours 10 F at 2.47–3.18 Å
As ×4 at 0.3010 0.5000 0.3970; neighbours 6 F at 1.70–1.78 Å
As ×4 at 0.2500 0.2500 0.0000; neighbours 6 F at 1.71–1.75 Å
Xe ×8 at 0.9426 0.7395 0.6623; neighbours 2 F at 1.98–2.01 Å
Xe ×2 at 0.0000 0.5000 0.0000; neighbours 2 F at 2.01 Å
Xe ×2 at 0.0000 0.0000 0.0000; neighbours 2 F at 1.99 Å
F ×4 at 0.1907 0.5000 0.4863; neighbours 1 As at 1.78 Å, 1 Sr at 2.53 Å
F ×8 at 0.0734 0.3538 0.6353; neighbours 1 Xe at 2.01 Å, 1 Sr at 2.53 Å
F ×4 at 0.4100 0.5000 0.8295; neighbours 1 Xe at 1.99 Å, 1 Sr at 2.52 Å
F ×8 at 0.2294 0.3783 0.9252; neighbours 1 As at 1.75 Å, 1 Sr at 2.62 Å
F ×4 at 0.3896 0.5000 0.5379; neighbours 1 As at 1.73 Å, 1 Sr at 3.18 Å
F ×8 at 0.6996 0.6418 0.5990; neighbours 1 As at 1.72 Å
F ×8 at 0.1692 0.1886 0.8759; neighbours 1 As at 1.71 Å
F ×4 at 0.7969 0.5000 0.7351; neighbours 1 As at 1.71 Å
F ×4 at 0.0363 0.5000 0.8254; neighbours 1 Xe at 2.01 Å, 1 Sr at 2.56 Å
F ×8 at 0.3112 0.3291 0.6853; neighbours 1 Xe at 1.98 Å, 1 Sr at 2.47 Å
F ×4 at 0.4073 0.5000 0.3120; neighbours 1 As at 1.70 Å
F ×8 at 0.8659 0.7290 0.9313; neighbours 1 As at 1.72 Å
Volume 394.9 Å³ per formula unit, formation energy -1062 kcal/mol

As2Te7F12
Space group Pnma (No. 62), 84 atoms in the conventional cell
Cell: a = 16.139 Å, b = 11.230 Å, c = 9.613 Å
Te ×4 at 0.0091 0.2500 0.3989; neighbours 4 Te at 2.85–3.19 Å
Te ×8 at 0.8693 0.9736 0.6213; neighbours 3 Te at 2.69–3.19 Å
Te ×8 at 0.9988 0.0709 0.7561; neighbours 2 Te at 2.69–2.76 Å
Te ×8 at 0.1177 0.9223 0.6452; neighbours 3 Te at 2.76–2.85 Å
As ×4 at 0.8145 0.2500 0.9770; neighbours 6 F at 1.72 Å
As ×4 at 0.6711 0.2500 0.5156; neighbours 6 F at 1.72–1.74 Å
F ×8 at 0.2517 0.6414 0.0840; neighbours 1 As at 1.72 Å
F ×8 at 0.1194 0.8585 0.9622; neighbours 1 As at 1.72 Å
F ×4 at 0.8662 0.2500 0.8193; neighbours 1 As at 1.73 Å
F ×8 at 0.6654 0.1411 0.6416; neighbours 1 As at 1.72 Å
F ×4 at 0.7629 0.2500 0.1346; neighbours 1 As at 1.73 Å
F ×8 at 0.3210 0.6413 0.6104; neighbours 1 As at 1.72 Å
F ×4 at 0.2783 0.2500 0.9689; neighbours 1 As at 1.74 Å
F ×4 at 0.0651 0.2500 0.9994; neighbours 1 As at 1.72 Å
Volume 435.6 Å³ per formula unit, formation energy -771 kcal/mol

* * *

Crystal structures of Li3AsF6 (±7 meV/atom)

1) P1, 142.5 Å³ per formula unit, relative energy 0 meV/atom
   Li: 4 F at 1.75–2.00 Å
   As: 4 F at 1.74–1.93 Å
   F: 1 to 3 Li at 1.75–2.00 Å, 0 to 1 As at 1.74–1.93 Å
2) P1, 127.8 Å³ per formula unit, relative energy 11 meV/atom
   Li: 4 to 5 F at 1.79–2.25 Å
   As: 4 F at 1.76–2.08 Å
   F: 1 to 3 Li at 1.79–2.25 Å, 0 to 1 As at 1.76–2.08 Å
3) Fm-3m, 122.6 Å³ per formula unit, relative energy 320 meV/atom
   Li: 0 to 6 F at 1.93 Å
   As: 6 F at 2.01 Å
   F: 1 Li at 1.93 Å, 1 As at 2.01 Å

* * *

Median bond lengths in relaxed crystals

| bond | neighbours | average length, median (Å) | average length, middle 80% (Å) | crystals | example |
| --- | --- | --- | --- | --- | --- |
| As(V)–F | 6 | 1.72 | 1.72–1.73 | 13 | NaAsF6 |

* * *

Mixtures of solids and their lowest-energy products at 0 K

2 AsF5 + 2 Hg2F2 = HgF2 + Hg3As2F12   -32 ± 3 kcal/mol
4 CuS + 8 In2S3 = 2 S + 3 CuIn5S8 + CuInS2   -34 ± 30 kcal/mol
XeF2 + LiF: no products of lower energy found

* * *

AsF3 + MgF2: no products of lower energy found
Ho2Te3 + 6 Rb ⟶ 2 Ho + 3 Rb2Te   -2.32 ± 0.4 eV
SnCl2 + Pb ⟶ Sn + PbCl2   -0.26 ± 0.08 eV
P2S5 + 5 Cd ⟶ 2 P + 5 CdS   -6.61 ± 0.4 eV
AsBr3 + Tb ⟶ As + TbBr3   -6.17 ± 0.1 eV
TaCl5 + Os: no products of lower energy found
BeF2 + AgF: no products of lower energy found
HfTe2 + Tm2Te3: no products of lower energy found
2 Nb2O5 + 5 Zr ⟶ 4 Nb + 5 ZrO2   -17.22 ± 0.4 eV
CCl3 + GeCl4: no products of lower energy found

* * *

Crystal structures of Fe4As3O23 (±19 kJ/mol)

1) P1, 453.1 Å³ per formula unit, energy above the lowest 383.2 kJ/mol; a = 7.677 Å, b = 7.689 Å, c = 7.689 Å, α = 92.1 °, β = 91.9 °, γ = 91.6 °
   Fe: 6 O at 1.82–2.16 Å
   As: 4 O at 1.66–1.70 Å
   O: 0 to 1 As at 1.66–1.70 Å, 0 to 3 Fe at 1.82–2.16 Å, 0 to 2 O at 1.21–1.27 Å
2) Cm, 453.7 Å³ per formula unit, energy above the lowest 0.0 kJ/mol; a = 10.705 Å, b = 11.022 Å, c = 7.703 Å, β = 93.2 °
   Fe: 6 O at 1.81–2.17 Å
   As: 4 O at 1.66–1.70 Å
   O: 0 to 1 As at 1.66–1.70 Å, 0 to 3 Fe at 1.81–2.17 Å, 0 to 1 O at 1.21 Å